# Crystal structure (computed, ±1.2 kcal/mol per atom)

Lu3AlN
Space group Pm-3m (No. 221), 5 atoms in the conventional cell
Cell: a = 4.618 Å
Lu ×3 at 0.5000 0.5000 0.0000
Al ×1 at 0.0000 0.0000 0.0000
N ×1 at 0.5000 0.5000 0.5000
Volume 98.5 Å³ per formula unit, formation energy -115 kcal/mol
Same arrangement of atoms: NiMn3N, Yb3AlC, Eu3InO, Tb3AlN

* * *

# Crystal structure (±0.03 eV/atom)

### LiNi9O13
Space group Cm (No. 8), 46 atoms in the conventional cell
Cell: a = 9.693 Å, b = 2.809 Å, c = 16.628 Å, β = 99.56 °
Li ×2; neighbours 4 O at 1.78–2.01 Å
Ni ×2; neighbours 6 O at 2.02–2.07 Å
Ni ×2; neighbours 6 O at 1.96–2.13 Å
Ni ×2; neighbours 6 O at 1.92–2.08 Å
Ni ×2; neighbours 6 O at 1.91–2.08 Å
Ni ×2; neighbours 6 O at 1.92–2.25 Å
Ni ×2; neighbours 6 O at 1.81–1.98 Å
Ni ×2; neighbours 5 O at 1.87–1.99 Å
Ni ×2; neighbours 6 O at 1.81–2.06 Å
Ni ×2; neighbours 5 O at 1.87–1.99 Å
O ×2; neighbours 5 Ni at 1.94–2.04 Å
O ×2; neighbours 2 Ni at 1.81 Å
O ×2; neighbours 2 Ni at 1.99 Å, 2 Li at 2.01 Å
O ×2; neighbours 5 Ni at 1.98–2.06 Å
O ×2; neighbours 5 Ni at 1.94–2.13 Å
O ×2; neighbours 3 Ni at 1.85–1.96 Å
O ×2; neighbours 1 Li at 1.78 Å, 3 Ni at 1.87–1.92 Å
O ×2; neighbours 3 Ni at 1.85–1.91 Å
O ×2; neighbours 1 Li at 1.78 Å, 3 Ni at 1.87–1.92 Å
O ×2; neighbours 5 Ni at 1.95–2.08 Å
O ×2; neighbours 5 Ni at 1.95–2.08 Å
O ×2; neighbours 6 Ni at 2.04–2.25 Å
O ×2; neighbours 5 Ni at 1.99–2.02 Å
Volume 223.2 Å³ per formula unit, formation energy -0.967 eV/atom